Crystal structure (computed, ±0.03 eV/atom)

### SrMg6BiO8
Space group P4/mmm (No. 123), 16 atoms in the conventional cell
Cell: a = 4.613 Å, c = 9.100 Å
Sr ×1 at 0.5000 0.5000 0.0000; neighbours 6 O at 2.27–2.31 Å
Mg ×1 at 0.0000 0.0000 0.0000; neighbours 6 O at 2.27–2.31 Å
Mg ×1 at 0.0000 0.0000 0.5000; neighbours 6 O at 2.28–2.31 Å
Mg ×4 at 0.0000 0.5000 0.7536; neighbours 6 O at 2.24–2.31 Å
Bi ×1 at 0.5000 0.5000 0.5000; neighbours 6 O at 2.28–2.31 Å
O ×2 at 0.5000 0.5000 0.7507; neighbours 1 Sr at 2.27 Å, 1 Bi at 2.28 Å, 4 Mg at 2.31 Å
O ×2 at 0.0000 0.0000 0.7508; neighbours 6 Mg at 2.27–2.31 Å
O ×2 at 0.0000 0.5000 0.0000; neighbours 4 Mg at 2.24–2.31 Å, 2 Sr at 2.31 Å
O ×2 at 0.0000 0.5000 0.5000; neighbours 2 Bi at 2.31 Å, 4 Mg at 2.31 Å
Volume 193.7 Å³ per formula unit, formation energy -2.322 eV/atom
Same arrangement of atoms: Mg6CrTiO8, LiMg6MnO8, CaMg6HfO8, CaMg6MnO8